## Crystal structures (computed, machine-learned potential, ±0.03 eV/atom)

### Li7Co3Mn3O16
Space group Cm (No. 8), 58 atoms in the conventional cell
Cell: a = 9.649 Å, b = 5.577 Å, c = 9.746 Å, β = 91.14 °
Li ×2 at 0.9972 0.0000 0.4947
Li ×2 at 0.6582 0.0000 0.9737
Li ×2 at 0.6663 0.0000 0.4231
Li ×2 at 0.6575 0.0000 0.2024
Li ×4 at 0.4116 0.2427 0.9519
Li ×2 at 0.3274 0.0000 0.5034
Mn ×4 at 0.5835 0.2488 0.7198
Mn ×2 at 0.1568 0.0000 0.2040
Co ×2 at 0.8355 0.0000 0.7113
Co ×4 at 0.4072 0.2482 0.2122
O ×2 at 0.9992 0.0000 0.8230
O ×2 at 0.9940 0.0000 0.3095
O ×2 at 0.8322 0.0000 0.1039
O ×4 at 0.7477 0.2173 0.8250
O ×2 at 0.6624 0.0000 0.6137
O ×4 at 0.5636 0.2564 0.1038
O ×2 at 0.5099 0.0000 0.8306
O ×4 at 0.4203 0.2651 0.6119
O ×2 at 0.4833 0.0000 0.3153
O ×4 at 0.2469 0.2383 0.3134
O ×2 at 0.3247 0.0000 0.1039
O ×2 at 0.1545 0.0000 0.6148
Volume 262.1 Å³ per formula unit, formation energy -1.706 eV/atom

### Li4Co2MnO7
Space group P-1 (No. 2), 28 atoms in the conventional cell
Cell: a = 2.812 Å, b = 4.939 Å, c = 16.227 Å, α = 91.98 °, β = 94.96 °, γ = 90.00 °
Li ×1 at 0.5000 0.5000 0.0000
Li ×2 at 0.0710 0.3530 0.1410
Li ×2 at 0.6445 0.2237 0.2875
Li ×2 at 0.2149 0.0723 0.4290
Li ×1 at 0.0000 0.0000 0.0000
Mn ×2 at 0.4292 0.1335 0.8595
Co ×2 at 0.1443 0.7170 0.2877
Co ×2 at 0.7149 0.5733 0.4293
O ×2 at 0.9591 0.3058 0.9194
O ×2 at 0.5403 0.1580 0.0796
O ×2 at 0.1072 0.0101 0.2134
O ×2 at 0.6782 0.8682 0.3556
O ×2 at 0.2487 0.7219 0.4972
O ×2 at 0.8189 0.5757 0.6384
O ×2 at 0.3889 0.4336 0.7788
Volume 112.2 Å³ per formula unit, formation energy -1.934 eV/atom

### Li7CoMn4O12
Space group P1 (No. 1), 24 atoms in the conventional cell
Cell: a = 5.011 Å, b = 5.774 Å, c = 7.506 Å, α = 78.99 °, β = 76.86 °, γ = 73.20 °
Li ×1 at 0.5024 0.1630 0.8414
Li ×1 at 0.5020 0.0001 0.5064
Li ×1 at 0.5036 0.8269 0.1579
Li ×1 at 0.4947 0.6583 0.8363
Li ×1 at 0.4937 0.5117 0.5022
Li ×1 at 0.4956 0.3418 0.1546
Li ×1 at 0.0000 0.4977 0.9978
Mn ×1 at 0.9981 0.9913 0.9967
Mn ×1 at 0.0012 0.1704 0.3299
Mn ×1 at 0.9975 0.6677 0.3313
Mn ×1 at 0.0046 0.3407 0.6724
Co ×1 at 0.0007 0.8330 0.6682
O ×1 at 0.7729 0.3070 0.9147
O ×1 at 0.7894 0.1618 0.5817
O ×1 at 0.7649 0.9747 0.2382
O ×1 at 0.7781 0.8401 0.9088
O ×1 at 0.7684 0.6894 0.5723
O ×1 at 0.7779 0.4961 0.2652
O ×1 at 0.2343 0.9797 0.7615
O ×1 at 0.2141 0.8428 0.4179
O ×1 at 0.2257 0.6802 0.0944
O ×1 at 0.2236 0.5115 0.7415
O ×1 at 0.2359 0.3629 0.4201
O ×1 at 0.2205 0.1510 0.0886
Volume 200.6 Å³ per formula unit, formation energy -2.100 eV/atom

### Li9Co5Mn2O16
Space group Cm (No. 8), 64 atoms in the conventional cell
Cell: a = 18.731 Å, b = 5.626 Å, c = 4.945 Å, β = 100.97 °
Li ×2 at 0.7505 0.5000 0.4944
Li ×4 at 0.6190 0.7495 0.2517
Li ×2 at 0.9970 0.5000 0.0057
Li ×4 at 0.8824 0.7619 0.7523
Li ×2 at 0.7538 0.0000 0.4954
Li ×2 at 0.9939 0.0000 0.0053
Li ×2 at 0.8797 0.0000 0.2578
Mn ×4 at 0.7518 0.2480 0.0031
Co ×2 at 0.6241 0.5000 0.7493
Co ×4 at 0.9990 0.2490 0.4999
Co ×2 at 0.8759 0.5000 0.2468
Co ×2 at 0.6246 0.0000 0.7493
O ×2 at 0.8085 0.5000 0.8921
O ×4 at 0.6847 0.7483 0.6490
O ×2 at 0.5610 0.0000 0.4054
O ×4 at 0.9375 0.7367 0.1483
O ×2 at 0.8048 0.0000 0.8795
O ×2 at 0.5598 0.5000 0.4040
O ×2 at 0.6902 0.5000 0.0987
O ×4 at 0.5666 0.7515 0.8510
O ×2 at 0.9393 0.5000 0.5938
O ×4 at 0.8096 0.7403 0.3444
O ×2 at 0.6916 0.0000 0.1038
O ×2 at 0.9440 0.0000 0.6193
Volume 255.8 Å³ per formula unit, formation energy -1.899 eV/atom

### Li7CoMn4O12
Space group C2/m (No. 12), 48 atoms in the conventional cell
Cell: a = 15.166 Å, b = 2.815 Å, c = 11.462 Å, β = 124.30 °
Li ×4 at 0.0096 0.0000 0.7568
Li ×4 at 0.6447 0.0000 0.2337
Li ×4 at 0.6660 0.0000 0.7443
Li ×2 at 0.0000 0.0000 0.0000
Mn ×4 at 0.1614 0.5000 0.9986
Mn ×4 at 0.8408 0.5000 0.5092
Co ×2 at 0.5000 0.5000 0.5000
O ×4 at 0.6760 0.5000 0.8937
O ×4 at 0.8455 0.0000 0.3976
O ×4 at 0.0195 0.5000 0.8871
O ×4 at 0.6624 0.5000 0.3782
O ×4 at 0.8308 0.0000 0.8841
O ×4 at 0.4918 0.0000 0.3812
Volume 202.2 Å³ per formula unit, formation energy -2.092 eV/atom

### Li3CoMnO5
Space group C2/m (No. 12), 40 atoms in the conventional cell
Cell: a = 15.061 Å, b = 2.831 Å, c = 7.987 Å, β = 104.46 °
Li ×4 at 0.0821 0.5000 0.2566
Li ×4 at 0.3126 0.5000 0.9158
Li ×2 at 0.5000 0.5000 0.5000
Li ×2 at 0.0000 0.0000 0.0000
Mn ×4 at 0.3021 0.5000 0.3976
Co ×4 at 0.4022 0.0000 0.1981
O ×4 at 0.2124 0.0000 0.3635
O ×4 at 0.3979 0.0000 0.9661
O ×4 at 0.1111 0.5000 0.5538
O ×4 at 0.3096 0.5000 0.1715
O ×4 at 0.0118 0.0000 0.7496
Volume 82.4 Å³ per formula unit, formation energy -1.904 eV/atom